## Relaxed crystal structure (computed, machine-learned potential, ±3 kJ/mol per atom)

Li3CoMnO5
Space group C2/m (No. 12), 40 atoms in the conventional cell
Cell: a = 12.296 Å, b = 2.817 Å, c = 9.461 Å, β = 100.75 °
Li ×4 at 0.6910 0.5000 0.6018; neighbours 6 O at 2.03–2.13 Å
Li ×4 at 0.6004 0.0000 0.7945; neighbours 6 O at 1.96–2.16 Å
Li ×2 at 0.5000 0.5000 0.0000; neighbours 6 O at 2.07–2.10 Å
Li ×2 at 0.5000 0.0000 0.5000; neighbours 6 O at 2.03 Å
Mn ×4 at 0.9034 0.0000 0.6963; neighbours 6 O at 1.78–2.00 Å, 2 Mn at 2.82 Å
Co ×4 at 0.7015 0.0000 0.1000; neighbours 6 O at 1.90 Å
O ×4 at 0.8525 0.5000 0.5676; neighbours 2 Mn at 1.89 Å, 4 Li at 2.03–2.13 Å
O ×4 at 0.9603 0.0000 0.3421; neighbours 1 Mn at 1.78 Å, 5 Li at 1.96–2.04 Å
O ×4 at 0.7586 0.0000 0.7628; neighbours 2 Co at 1.92 Å, 1 Mn at 2.00 Å, 3 Li at 2.02–2.13 Å
O ×4 at 0.6607 0.5000 0.9641; neighbours 3 Co at 1.90 Å, 3 Li at 2.07–2.16 Å
O ×4 at 0.5608 0.0000 0.1596; neighbours 1 Co at 1.92 Å, 2 Mn at 1.95 Å, 3 Li at 2.10 Å
Volume 80.5 Å³ per formula unit, formation energy -1933 kJ/mol

* * *

## Relaxed crystal structures (±0.03 eV per atom)

Li7Co3Mn2O12
Space group P1 (No. 1), 24 atoms in the conventional cell
Cell: a = 2.839 Å, b = 7.491 Å, c = 9.595 Å, α = 99.96 °, β = 91.27 °, γ = 99.82 °
Li ×1 at 0.0976 0.1716 0.7355
Li ×1 at 0.5758 0.1709 0.2641
Li ×1 at 0.7698 0.4970 0.7312
Li ×1 at 0.2494 0.5211 0.2774
Li ×1 at 0.4164 0.8119 0.7183
Li ×1 at 0.8948 0.8341 0.2726
Li ×1 at 0.8335 0.6675 0.4988
Mn ×1 at 0.0166 0.0012 0.9955
Mn ×1 at 0.3282 0.6597 0.0008
Co ×1 at 0.4995 0.9962 0.4990
Co ×1 at 0.6531 0.3307 0.0034
Co ×1 at 0.1675 0.3397 0.5014
O ×1 at 0.5469 0.0871 0.8905
O ×1 at 0.0377 0.0882 0.3926
O ×1 at 0.1795 0.4093 0.8943
O ×1 at 0.6924 0.4055 0.3887
O ×1 at 0.9260 0.7617 0.8842
O ×1 at 0.3780 0.7720 0.3824
O ×1 at 0.6291 0.2472 0.6072
O ×1 at 0.1212 0.2400 0.1074
O ×1 at 0.2875 0.5624 0.6186
O ×1 at 0.7372 0.5713 0.1178
O ×1 at 0.9746 0.9312 0.6123
O ×1 at 0.4875 0.9225 0.1059
Volume 197.8 Å³ per formula unit, formation energy -44.73 eV per formula unit

Li5V4P6O24
Space group Pc (No. 7), 78 atoms in the conventional cell
Cell: a = 8.472 Å, b = 8.548 Å, c = 14.582 Å, β = 124.99 °
Li ×2 at 0.3752 0.1782 0.3015
Li ×2 at 0.0243 0.4676 0.8197
Li ×2 at 0.9752 0.9717 0.6798
Li ×2 at 0.6772 0.0515 0.2640
Li ×2 at 0.6107 0.6580 0.1937
V ×2 at 0.3613 0.2240 0.1100
V ×2 at 0.6268 0.7149 0.3885
V ×2 at 0.8655 0.2868 0.6112
V ×2 at 0.1359 0.7873 0.8889
P ×2 at 0.5435 0.0005 0.5072
P ×2 at 0.2602 0.8661 0.1522
P ×2 at 0.9547 0.1469 0.8523
P ×2 at 0.7520 0.3678 0.3540
P ×2 at 0.0363 0.6441 0.6453
P ×2 at 0.4588 0.5012 0.9935
O ×2 at 0.6100 0.3751 0.5627
O ×2 at 0.2032 0.3601 0.1334
O ×2 at 0.4911 0.5698 0.4071
O ×2 at 0.9030 0.6608 0.8296
O ×2 at 0.5256 0.8780 0.4251
O ×2 at 0.1839 0.8334 0.0314
O ×2 at 0.3241 0.0392 0.1816
O ×2 at 0.8900 0.2655 0.7571
O ×2 at 0.9629 0.9824 0.8123
O ×2 at 0.7419 0.0782 0.5649
O ×2 at 0.1433 0.1993 0.9535
O ×2 at 0.4364 0.7582 0.2270
O ×2 at 0.5821 0.2542 0.2819
O ×2 at 0.8486 0.7008 0.5395
O ×2 at 0.2585 0.5722 0.9270
O ×2 at 0.0072 0.4862 0.6821
O ×2 at 0.6960 0.5411 0.3255
O ×2 at 0.8348 0.3367 0.4754
O ×2 at 0.0935 0.7678 0.7377
O ×2 at 0.4788 0.3798 0.0751
O ×2 at 0.5291 0.0667 0.0991
O ×2 at 0.7867 0.8617 0.3660
O ×2 at 0.1073 0.1584 0.6749
O ×2 at 0.3828 0.8823 0.9324
Volume 432.6 Å³ per formula unit, formation energy -101.93 eV per formula unit

K3BiBr6
Space group Fm-3m (No. 225), 40 atoms in the conventional cell
Cell: a = 11.670 Å
K ×8 at 0.2500 0.2500 0.7500
K ×4 at 0.5000 0.0000 0.0000
Bi ×4 at 0.5000 0.5000 0.0000
Br ×24 at 0.2408 0.5000 0.5000
Volume 397.3 Å³ per formula unit, formation energy -13.73 eV per formula unit
Same arrangement of atoms: K3SbI6, Cs3ErCl6, Na3VF6, K3TlCl6

Na2O
Space group Fm-3m (No. 225), 12 atoms in the conventional cell
Cell: a = 5.497 Å
Na ×8 at 0.7500 0.2500 0.7500
O ×4 at 0.0000 0.5000 0.0000
Volume 41.5 Å³ per formula unit, formation energy -4.29 eV per formula unit
Same arrangement of atoms: RuSi2, ThH2, CoSi2, LaF2

CaCrGe2O6
Space group P-1 (No. 2), 20 atoms in the conventional cell
Cell: a = 5.420 Å, b = 6.681 Å, c = 7.090 Å, α = 83.06 °, β = 77.02 °, γ = 79.11 °
Ca ×2 at 0.7506 0.3120 0.7046
Cr ×2 at 0.7558 0.9060 0.0898
Ge ×2 at 0.7762 0.3775 0.1950
Ge ×2 at 0.7311 0.8218 0.6138
O ×2 at 0.5087 0.3305 0.3855
O ×2 at 0.9799 0.6165 0.6757
O ×2 at 0.1398 0.1003 0.6186
O ×2 at 0.3327 0.3799 0.8945
O ×2 at 0.8610 0.1993 0.0235
O ×2 at 0.6210 0.9950 0.7862
Volume 122.4 Å³ per formula unit, formation energy -23.11 eV per formula unit

MgMo3WTe2Se4S2
Space group R3m (No. 160), 39 atoms in the conventional cell
Cell: a = 3.293 Å, c = 86.375 Å
Mg ×3 at 0.3333 0.6667 0.5284
Te ×3 at 0.3333 0.6667 0.4927
Te ×3 at 0.3333 0.6667 0.4490
Mo ×3 at 0.3333 0.6667 0.2473
Mo ×3 at 0.6667 0.3333 0.3217
Mo ×3 at 0.6667 0.3333 0.4709
W ×3 at 0.3333 0.6667 0.3940
Se ×3 at 0.3333 0.6667 0.3409
Se ×3 at 0.3333 0.6667 0.5613
Se ×3 at 0.6667 0.3333 0.2665
Se ×3 at 0.3333 0.6667 0.3025
S ×3 at 0.6667 0.3333 0.3764
S ×3 at 0.6667 0.3333 0.4117
Volume 270.4 Å³ per formula unit, formation energy -7.58 eV per formula unit

* * *

## Relaxed crystal structures (±3 kJ/mol per atom)

CoMn2O6
Space group C2/m (No. 12), 18 atoms in the conventional cell
Cell: a = 12.001 Å, b = 2.843 Å, c = 5.494 Å, β = 100.56 °
Mn ×4; neighbours 6 O at 1.89–1.91 Å
Co ×2; neighbours 6 O at 1.87 Å
O ×4; neighbours 1 Co at 1.87 Å, 2 Mn at 1.90 Å
O ×4; neighbours 2 Co at 1.88 Å, 1 Mn at 1.89 Å
O ×4; neighbours 3 Mn at 1.90 Å
Volume 92.1 Å³ per formula unit, formation energy -1280 kJ/mol

CoMn2O4
Space group I4_1/amd (No. 141), 28 atoms in the conventional cell
Cell: a = 5.715 Å, c = 9.155 Å
Mn ×8; neighbours 6 O at 1.93–2.24 Å
Co ×4; neighbours 4 O at 1.97 Å
O ×16; neighbours 3 Mn at 1.93–2.24 Å, 1 Co at 1.97 Å
Volume 74.7 Å³ per formula unit, formation energy -1256 kJ/mol
Same arrangement of atoms: NiMn2O4, CdMn2O4, ZnNi2O4

* * *

## Relaxed crystal structure (±0.03 eV/atom)

### Li9Co5Mn2O16
Space group P1 (No. 1), 32 atoms in the conventional cell
Cell: a = 2.833 Å, b = 5.752 Å, c = 16.235 Å, α = 91.00 °, β = 90.08 °, γ = 90.85 °
Li ×1; neighbours 6 O at 2.01–2.20 Å
Li ×1; neighbours 6 O at 1.96–2.24 Å
Li ×1; neighbours 6 O at 2.00–2.41 Å
Li ×1; neighbours 6 O at 1.95–2.16 Å
Li ×1; neighbours 6 O at 1.97–2.45 Å
Li ×1; neighbours 6 O at 1.91–2.23 Å
Li ×1; neighbours 6 O at 1.99–2.19 Å
Li ×1; neighbours 6 O at 1.98–2.13 Å
Li ×1; neighbours 6 O at 1.98–2.17 Å
Mn ×1; neighbours 6 O at 1.89–2.10 Å
Mn ×1; neighbours 6 O at 1.82–1.97 Å
Co ×1; neighbours 6 O at 1.88–1.93 Å
Co ×1; neighbours 6 O at 1.79–1.96 Å
Co ×1; neighbours 6 O at 1.75–2.46 Å
Co ×1; neighbours 6 O at 1.91–1.93 Å
Co ×1; neighbours 6 O at 1.89–1.95 Å
O ×1; neighbours 2 Mn at 1.90–2.10 Å, 1 Co at 1.93 Å, 3 Li at 1.98–2.15 Å
O ×1; neighbours 3 Co at 1.89–1.93 Å, 3 Li at 2.09–2.22 Å
O ×1; neighbours 1 Co at 1.79 Å, 5 Li at 1.97–2.10 Å
O ×1; neighbours 2 Co at 1.93 Å, 1 Mn at 1.96 Å, 3 Li at 2.06–2.20 Å
O ×1; neighbours 3 Co at 1.88–1.94 Å, 3 Li at 2.02–2.24 Å
O ×1; neighbours 4 Li at 1.91–2.17 Å, 2 Co at 1.96 Å
O ×1; neighbours 2 Mn at 1.89 Å, 3 Li at 1.99–2.18 Å, 1 Co at 2.46 Å
O ×1; neighbours 2 Co at 1.91 Å, 1 Mn at 1.97 Å, 3 Li at 2.11–2.13 Å
O ×1; neighbours 3 Co at 1.91–1.96 Å, 3 Li at 2.01–2.16 Å
O ×1; neighbours 1 Co at 1.75 Å, 5 Li at 1.96–2.10 Å
O ×1; neighbours 1 Co at 1.91 Å, 2 Mn at 1.94 Å, 3 Li at 2.12–2.41 Å
O ×1; neighbours 2 Co at 1.88–1.91 Å, 4 Li at 1.95–2.12 Å
O ×1; neighbours 1 Mn at 1.82 Å, 2 Co at 2.10–2.12 Å, 3 Li at 2.13–2.45 Å
O ×1; neighbours 2 Co at 1.92 Å, 1 Mn at 1.97 Å, 3 Li at 2.07–2.23 Å
O ×1; neighbours 2 Mn at 1.89–2.10 Å, 1 Co at 1.95 Å, 3 Li at 1.98–2.12 Å
O ×1; neighbours 3 Co at 1.91 Å, 3 Li at 2.08–2.10 Å
Volume 264.5 Å³ per formula unit, formation energy -1.834 eV/atom